# Relaxed crystal structures (calculated, ±0.07 eV per atom)

Tb3Ag
Space group Pm-3m (No. 221), 4 atoms in the conventional cell
Cell: a = 4.745 Å
Tb ×3 at 0.0000 0.5000 0.5000; neighbours 14 Tb at 3.36–4.75 Å, 4 Ag at 3.36 Å
Ag ×1 at 0.0000 0.0000 0.0000; neighbours 12 Tb at 3.36 Å
Volume 106.9 Å³ per formula unit, formation energy 0.04 eV per formula unit
Same arrangement of atoms: TmTh3, BeTh3, Np3In, Np3Al

CdGa4As4S
Space group R3m (No. 160), 30 atoms in the conventional cell
Cell: a = 4.003 Å, c = 49.518 Å
Cd ×3 at 0.6667 0.3333 0.3332; neighbours 3 S at 2.55 Å, 1 As at 2.57 Å
Ga ×3 at 0.3333 0.6667 0.2650; neighbours 4 As at 2.45 Å
Ga ×3 at 0.0000 0.0000 0.1992; neighbours 4 As at 2.45 Å
Ga ×3 at 0.6667 0.3333 0.1334; neighbours 4 As at 2.45 Å
Ga ×3 at 0.3333 0.6667 0.0678; neighbours 1 S at 2.30 Å, 3 As at 2.44 Å
As ×3 at 0.6667 0.3333 0.2813; neighbours 3 Ga at 2.45 Å, 1 Cd at 2.57 Å
As ×3 at 0.3333 0.6667 0.2154; neighbours 4 Ga at 2.45 Å
As ×3 at 0.0000 0.0000 0.1496; neighbours 4 Ga at 2.45 Å
As ×3 at 0.6667 0.3333 0.0837; neighbours 4 Ga at 2.44–2.46 Å
S ×3 at 0.3333 0.6667 0.0214; neighbours 1 Ga at 2.30 Å, 3 Cd at 2.55 Å
Volume 229.0 Å³ per formula unit, formation energy −5.22 eV per formula unit
Same arrangement of atoms: CdGa4As4Se, CdIn4As4S

Fe4As3O21
Space group P1 (No. 1), 28 atoms in the conventional cell
Cell: a = 7.115 Å, b = 7.818 Å, c = 8.097 Å, α = 95.93 °, β = 94.27 °, γ = 93.97 °
Fe ×1 at 0.7785 0.8485 0.0996; neighbours 5 O at 1.87–2.05 Å
Fe ×1 at 0.0797 0.7860 0.7932; neighbours 4 O at 1.86–1.89 Å
Fe ×1 at 0.1288 0.2016 0.2193; neighbours 4 O at 1.85–1.88 Å
Fe ×1 at 0.8560 0.1023 0.8661; neighbours 5 O at 1.83–1.91 Å
As ×1 at 0.4338 0.0477 0.9808; neighbours 4 O at 1.67 Å
As ×1 at 0.9640 0.9685 0.4878; neighbours 4 O at 1.66–1.69 Å
As ×1 at 0.9933 0.4997 0.0302; neighbours 4 O at 1.67–1.69 Å
O ×1 at 0.3515 0.3728 0.6982; neighbours 1 O at 1.21 Å
O ×1 at 0.9225 0.0823 0.0901; neighbours 3 Fe at 1.86–2.04 Å
O ×1 at 0.8504 0.8670 0.8607; neighbours 3 Fe at 1.83–2.05 Å
O ×1 at 0.3918 0.7325 0.3712; neighbours 1 O at 1.21 Å
O ×1 at 0.8049 0.6071 0.0724; neighbours 1 As at 1.67 Å, 1 Fe at 1.90 Å
O ×1 at 0.5212 0.8743 0.0551; neighbours 1 As at 1.68 Å, 1 Fe at 1.87 Å
O ×1 at 0.8022 0.8899 0.3350; neighbours 1 As at 1.66 Å, 1 Fe at 1.89 Å
O ×1 at 0.1459 0.6324 0.9441; neighbours 1 As at 1.69 Å, 1 Fe at 1.86 Å
O ×1 at 0.2390 0.9872 0.8517; neighbours 1 As at 1.68 Å, 1 Fe at 1.87 Å
O ×1 at 0.0611 0.7998 0.5639; neighbours 1 As at 1.68 Å, 1 Fe at 1.87 Å
O ×1 at 0.0883 0.4347 0.2069; neighbours 1 As at 1.68 Å, 1 Fe at 1.88 Å
O ×1 at 0.3640 0.1803 0.1368; neighbours 1 As at 1.68 Å, 1 Fe at 1.86 Å
O ×1 at 0.1292 0.1006 0.4167; neighbours 1 As at 1.68 Å, 1 Fe at 1.85 Å
O ×1 at 0.9504 0.3298 0.8830; neighbours 1 As at 1.69 Å, 1 Fe at 1.84 Å
O ×1 at 0.5969 0.1487 0.8801; neighbours 1 As at 1.67 Å, 1 Fe at 1.91 Å
O ×1 at 0.8647 0.0904 0.6368; neighbours 1 As at 1.69 Å, 1 Fe at 1.86 Å
O ×1 at 0.2772 0.4714 0.6136; neighbours 1 O at 1.21 Å
O ×1 at 0.7273 0.3476 0.4263; neighbours 1 O at 1.26 Å
O ×1 at 0.7849 0.5330 0.6439; neighbours 1 O at 1.27 Å
O ×1 at 0.4789 0.6145 0.3188; neighbours 1 O at 1.21 Å
O ×1 at 0.8456 0.4494 0.5180; neighbours 2 O at 1.26 Å
Volume 445.4 Å³ per formula unit, formation energy −28.37 eV per formula unit

K2Zr3OF12
Space group R-3m (No. 166), 108 atoms in the conventional cell
Cell: a = 7.651 Å, c = 28.507 Å
K ×3 at 0.6667 0.3333 0.3333; neighbours 12 F at 2.67–3.08 Å
K ×3 at 0.0000 0.0000 0.5000; neighbours 12 F at 2.69–3.00 Å
K ×6 at 0.3333 0.6667 0.5295; neighbours 9 F at 2.65–3.43 Å
Zr ×18 at 0.8180 0.6359 0.6039; neighbours 7 F at 1.98–2.19 Å, 1 O at 2.05 Å
O ×6 at 0.6667 0.3333 0.6195; neighbours 3 Zr at 2.05 Å
F ×18 at 0.8884 0.7769 0.4084; neighbours 2 Zr at 2.14 Å, 2 K at 3.00–3.43 Å
F ×18 at 0.4955 0.9910 0.5893; neighbours 2 Zr at 2.19 Å, 2 K at 2.74–3.08 Å
F ×18 at 0.3174 0.3333 0.3333; neighbours 2 Zr at 2.14 Å, 1 K at 2.67 Å
F ×18 at 0.1888 0.8112 0.4653; neighbours 1 Zr at 1.98 Å, 2 K at 2.65–2.69 Å
Volume 240.9 Å³ per formula unit, formation energy −69.26 eV per formula unit

ThScRh8B8
Space group P-4m2 (No. 115), 18 atoms in the conventional cell
Cell: a = 5.289 Å, c = 7.418 Å
Th ×1 at 0.0000 0.0000 0.5000; neighbours 12 Rh at 2.98–3.17 Å, 12 B at 3.00–3.14 Å
Sc ×1 at 0.5000 0.5000 0.0000; neighbours 12 Rh at 2.89–3.13 Å, 12 B at 3.00–3.14 Å
B ×4 at 0.3290 0.0000 0.1477; neighbours 1 B at 1.81 Å, 5 Rh at 2.18 Å, 2 Sc at 3.00 Å, 1 Th at 3.14 Å
B ×4 at 0.5000 0.8324 0.6486; neighbours 1 B at 1.77 Å, 5 Rh at 2.19–2.28 Å, 2 Th at 3.00 Å, 1 Sc at 3.14 Å
Rh ×4 at 0.7487 0.0000 0.8590; neighbours 5 B at 2.18–2.23 Å, 6 Rh at 2.63–3.05 Å, 1 Th at 2.98 Å, 2 Sc at 3.13 Å
Rh ×4 at 0.5000 0.2524 0.3468; neighbours 5 B at 2.19–2.28 Å, 6 Rh at 2.62–3.05 Å, 1 Sc at 2.89 Å, 2 Th at 3.17 Å
Volume 207.5 Å³ per formula unit, formation energy −9.81 eV per formula unit
Same arrangement of atoms: YThRh8B8, HoScRh8B8

Gd3NbO7
Space group C222_1 (No. 20), 44 atoms in the conventional cell
Cell: a = 7.510 Å, b = 10.561 Å, c = 7.508 Å
Gd ×8 at 0.7324 0.7686 0.7576; neighbours 7 O at 2.23–2.48 Å
Gd ×4 at 0.9724 0.0000 0.5000; neighbours 8 O at 2.33–2.94 Å
Nb ×4 at 0.5023 0.0000 0.0000; neighbours 6 O at 1.92–2.02 Å
O ×4 at 0.0000 0.5653 0.2500; neighbours 2 Nb at 2.00 Å, 2 Gd at 2.48 Å
O ×4 at 0.0000 0.8628 0.2500; neighbours 4 Gd at 2.23–2.38 Å
O ×8 at 0.6815 0.8736 0.0406; neighbours 1 Nb at 1.92 Å, 3 Gd at 2.31–2.94 Å
O ×4 at 0.0000 0.8707 0.7500; neighbours 4 Gd at 2.28–2.33 Å
O ×8 at 0.2966 0.8775 0.0239; neighbours 1 Nb at 2.02 Å, 3 Gd at 2.30–2.42 Å
Volume 148.9 Å³ per formula unit, formation energy −39.75 eV per formula unit

Na2V3O7
Space group P-3 (No. 147), 72 atoms in the conventional cell
Cell: a = 10.833 Å, c = 9.497 Å
Na ×6 at 0.5209 0.0275 0.2487; neighbours 5 O at 2.40–2.56 Å
Na ×2 at 0.6667 0.3333 0.5690; neighbours 6 O at 2.36–2.43 Å
Na ×2 at 0.3333 0.6667 0.0724; neighbours 6 O at 2.31–2.38 Å
Na ×1 at 0.0000 0.0000 0.0000; neighbours 6 O at 2.39 Å
Na ×1 at 0.0000 0.0000 0.5000; neighbours 6 O at 2.45 Å
V ×6 at 0.1857 0.8684 0.8993; neighbours 5 O at 1.63–1.98 Å
V ×6 at 0.7903 0.6818 0.4007; neighbours 5 O at 1.64–1.99 Å
V ×6 at 0.3166 0.1479 0.7505; neighbours 5 O at 1.63–1.96 Å
O ×6 at 0.8346 0.0820 0.5674; neighbours 3 V at 1.92–1.99 Å, 1 Na at 2.45 Å
O ×6 at 0.8328 0.5215 0.0616; neighbours 1 V at 1.63 Å, 2 Na at 2.31–2.45 Å
O ×6 at 0.3340 0.4802 0.5593; neighbours 1 V at 1.64 Å, 2 Na at 2.36–2.40 Å
O ×6 at 0.7536 0.0529 0.2908; neighbours 3 V at 1.92–1.96 Å, 1 Na at 2.43 Å
O ×6 at 0.2137 0.7247 0.2477; neighbours 1 V at 1.63 Å, 3 Na at 2.38–2.56 Å
O ×6 at 0.1738 0.2374 0.0681; neighbours 3 V at 1.92–1.98 Å, 1 Na at 2.39 Å
O ×6 at 0.7249 0.6987 0.2098; neighbours 3 V at 1.95–1.99 Å, 1 Na at 2.40 Å
Volume 160.9 Å³ per formula unit, formation energy −29.51 eV per formula unit

Er3Co8Sn4
Space group P6_3mc (No. 186), 30 atoms in the conventional cell
Cell: a = 8.780 Å, c = 7.441 Å
Er ×6 at 0.0465 0.5232 0.7846; neighbours 8 Co at 3.00–3.51 Å, 6 Sn at 3.11–3.26 Å, 4 Er at 3.78 Å
Co ×2 at 0.6667 0.3333 0.6392; neighbours 4 Sn at 2.50–2.59 Å, 6 Er at 3.08–3.42 Å, 3 Co at 3.45 Å
Co ×6 at 0.8013 0.9007 0.7507; neighbours 7 Co at 2.38–2.62 Å, 3 Sn at 2.61–2.65 Å, 2 Er at 3.12 Å
Co ×6 at 0.3241 0.1620 0.9429; neighbours 5 Co at 2.48–3.45 Å, 4 Sn at 2.63–2.79 Å, 4 Er at 3.00–3.51 Å
Co ×2 at 0.0000 0.0000 0.9983; neighbours 9 Co at 2.38–2.50 Å, 3 Sn at 2.67 Å
Sn ×2 at 0.6667 0.3333 0.9867; neighbours 4 Co at 2.59–2.63 Å, 6 Er at 3.11–3.26 Å
Sn ×6 at 0.3450 0.1725 0.5687; neighbours 8 Co at 2.50–2.79 Å, 4 Er at 3.14 Å
Volume 248.4 Å³ per formula unit, formation energy −5.71 eV per formula unit
Same arrangement of atoms: Tm3Co8Sn4